Relaxed crystal structure (calculated, from a machine-learned potential, ±0.7 kcal/mol per atom)

Sr3SiO5
Space group I4/mcm (No. 140), 36 atoms in the conventional cell
Cell: a = 6.832 Å, c = 10.760 Å
Sr ×4 at 0.0000 0.0000 0.2500
Sr ×8 at 0.3189 0.8189 0.5000
Si ×4 at 0.0000 0.5000 0.2500
O ×4 at 0.0000 0.0000 0.0000
O ×16 at 0.8666 0.6334 0.1577
Volume 125.5 Å³ per formula unit, formation energy -693 kcal/mol


Relaxed crystal structure (±3 kJ/mol per atom)

Sr12Ti4Si16O61
Space group P1 (No. 1), 93 atoms in the conventional cell
Cell: a = 10.872 Å, b = 10.913 Å, c = 11.888 Å, α = 107.77 °, β = 107.34 °, γ = 90.31 °
Sr: neighbours 7 to 9 O at 2.39–2.83 Å
Ti: neighbours 6 O at 1.71–2.20 Å
Si: neighbours 4 O at 1.57–1.66 Å
O: neighbours 0 to 2 Ti at 1.71–2.20 Å, 1 to 3 Sr at 2.39–2.83 Å, 0 to 2 Si at 1.57–1.66 Å
Volume 1274.8 Å³ per formula unit, formation energy -24898 kJ/mol